Relaxed crystal structures (calculated, ±3 kJ/mol per atom)

### Na6Ca3MnC6O18F2
Space group P1 (No. 1), 36 atoms in the conventional cell
Cell: a = 6.954 Å, b = 7.944 Å, c = 8.774 Å, α = 63.72 °, β = 85.00 °, γ = 79.48 °
Na ×1 at 0.5239 0.3995 0.3334; neighbours 7 O at 2.34–2.91 Å
Na ×1 at 0.6762 0.0549 0.7765; neighbours 1 F at 2.31 Å, 5 O at 2.34–2.46 Å
Na ×1 at 0.1827 0.0459 0.7905; neighbours 1 F at 2.28 Å, 5 O at 2.32–2.38 Å
Na ×1 at 0.0149 0.7584 0.6452; neighbours 7 O at 2.30–2.73 Å
Na ×1 at 0.6853 0.8279 0.2213; neighbours 1 F at 2.28 Å, 5 O at 2.31–2.41 Å
Na ×1 at 0.1843 0.8248 0.2350; neighbours 1 F at 2.31 Å, 5 O at 2.34–2.45 Å
Ca ×1 at 0.0276 0.3654 0.3821; neighbours 8 O at 2.33–3.15 Å
Ca ×1 at 0.8454 0.3099 0.9975; neighbours 2 F at 2.21–2.23 Å, 5 O at 2.31–2.92 Å
Ca ×1 at 0.3472 0.3216 0.9720; neighbours 2 F at 2.24 Å, 5 O at 2.35–2.52 Å
Mn ×1 at 0.5242 0.7653 0.6208; neighbours 6 O at 2.10–2.70 Å
C ×1 at 0.9963 0.6749 0.0021; neighbours 3 O at 1.27–1.30 Å
C ×1 at 0.8039 0.0457 0.3945; neighbours 3 O at 1.27–1.30 Å
C ×1 at 0.3072 0.0646 0.3851; neighbours 3 O at 1.28 Å
C ×1 at 0.4957 0.6802 0.9897; neighbours 3 O at 1.26–1.29 Å
C ×1 at 0.7977 0.4504 0.6136; neighbours 3 O at 1.27–1.30 Å
C ×1 at 0.3163 0.4516 0.6136; neighbours 3 O at 1.27–1.31 Å
O ×1 at 0.9817 0.6647 0.1526; neighbours 1 C at 1.28 Å, 1 Ca at 2.33 Å, 2 Na at 2.40 Å
O ×1 at 0.4690 0.7163 0.1173; neighbours 1 C at 1.26 Å, 3 Na at 2.31–2.37 Å
O ×1 at 0.2422 0.5096 0.4673; neighbours 1 C at 1.28 Å, 1 Ca at 2.38 Å, 2 Na at 2.42 Å
O ×1 at 0.9052 0.2860 0.6734; neighbours 1 C at 1.28 Å, 2 Na at 2.38–2.46 Å, 2 Ca at 2.46–2.92 Å
O ×1 at 0.3865 0.2777 0.7030; neighbours 1 C at 1.27 Å, 2 Na at 2.35 Å, 1 Ca at 2.52 Å
O ×1 at 0.5483 0.5065 0.0104; neighbours 1 C at 1.29 Å, 2 Ca at 2.35–2.38 Å, 1 Na at 2.57 Å
O ×1 at 0.8171 0.2234 0.2969; neighbours 1 C at 1.30 Å, 1 Na at 2.34 Å, 2 Ca at 2.35–2.40 Å
O ×1 at 0.9625 0.8331 0.8718; neighbours 1 C at 1.27 Å, 3 Na at 2.30–2.34 Å
O ×1 at 0.3044 0.2347 0.2674; neighbours 1 C at 1.29 Å, 2 Ca at 2.38 Å, 1 Na at 2.44 Å
O ×1 at 0.6987 0.0049 0.5311; neighbours 1 C at 1.29 Å, 1 Mn at 2.25 Å, 3 Na at 2.34–2.91 Å
O ×1 at 0.2056 0.0388 0.5209; neighbours 1 C at 1.29 Å, 2 Na at 2.38–2.57 Å, 1 Ca at 2.46 Å, 1 Mn at 2.70 Å
O ×1 at 0.4702 0.8160 0.8374; neighbours 1 C at 1.29 Å, 1 Mn at 2.10 Å, 2 Na at 2.38–2.43 Å
O ×1 at 0.8950 0.9160 0.3565; neighbours 1 C at 1.27 Å, 3 Na at 2.33–2.42 Å
O ×1 at 0.4104 0.9220 0.3684; neighbours 1 C at 1.28 Å, 1 Mn at 2.14 Å, 2 Na at 2.40–2.45 Å
O ×1 at 0.0463 0.5181 0.9844; neighbours 1 C at 1.30 Å, 3 Ca at 2.31–3.15 Å, 1 Na at 2.73 Å
O ×1 at 0.7669 0.5430 0.7059; neighbours 1 C at 1.30 Å, 1 Mn at 2.12 Å, 1 Ca at 2.44 Å, 1 Na at 2.51 Å
O ×1 at 0.3168 0.5704 0.6794; neighbours 1 C at 1.31 Å, 1 Mn at 2.17 Å, 1 Na at 2.30 Å, 1 Ca at 2.45 Å
O ×1 at 0.7256 0.5232 0.4650; neighbours 1 C at 1.27 Å, 2 Na at 2.41–2.46 Å, 1 Ca at 2.47 Å
F ×1 at 0.1338 0.1260 0.0123; neighbours 2 Ca at 2.23 Å, 2 Na at 2.28–2.31 Å
F ×1 at 0.6361 0.1280 0.0056; neighbours 2 Ca at 2.21–2.25 Å, 2 Na at 2.28–2.31 Å
Volume 427.2 Å³ per formula unit, formation energy -8021 kJ/mol

### RbCaCO3F
Space group P-62m (No. 189), 21 atoms in the conventional cell
Cell: a = 9.126 Å, c = 4.409 Å
Rb ×3 at 0.0000 0.7192 0.5000; neighbours 8 O at 2.99–3.13 Å, 3 F at 3.06–3.14 Å
Ca ×3 at 0.6124 0.6124 0.0000; neighbours 2 F at 2.20 Å, 5 O at 2.26–2.46 Å
C ×2 at 0.3333 0.6667 0.0000; neighbours 3 O at 1.29 Å
C ×1 at 0.0000 0.0000 0.0000; neighbours 3 O at 1.28 Å
O ×3 at 0.8598 0.8598 0.0000; neighbours 1 C at 1.28 Å, 1 Ca at 2.26 Å, 4 Rb at 3.13 Å
O ×6 at 0.4845 0.7947 0.0000; neighbours 1 C at 1.29 Å, 2 Ca at 2.44–2.46 Å, 2 Rb at 2.99 Å
F ×3 at 0.6160 0.6160 0.5000; neighbours 2 Ca at 2.20 Å, 3 Rb at 3.06–3.14 Å
Volume 106.0 Å³ per formula unit, formation energy -1817 kJ/mol

### CaC2S2O6F6
Space group R-3 (No. 148), 51 atoms in the conventional cell
Cell: a = 5.424 Å, c = 30.815 Å
Ca ×3 at 0.0000 0.0000 0.0000; neighbours 6 O at 2.32 Å
C ×6 at 0.0000 0.0000 0.2189; neighbours 3 F at 1.32 Å, 1 S at 1.83 Å
S ×6 at 0.0000 0.0000 0.2782; neighbours 3 O at 1.44 Å, 1 C at 1.83 Å
O ×18 at 0.8965 0.2839 0.0438; neighbours 1 S at 1.44 Å, 1 Ca at 2.32 Å
F ×18 at 0.0447 0.2490 0.2045; neighbours 1 C at 1.32 Å
Volume 261.7 Å³ per formula unit, formation energy -3089 kJ/mol

### Tl6CaC2O6F2
Space group P1 (No. 1), 17 atoms in the conventional cell
Cell: a = 6.123 Å, b = 7.577 Å, c = 7.915 Å, α = 117.24 °, β = 96.20 °, γ = 96.65 °
Ca ×1 at 0.0898 0.2762 0.0535; neighbours 2 F at 2.20 Å, 3 O at 2.29–2.40 Å
Tl ×1 at 0.1829 0.7777 0.4607; neighbours 2 O at 2.52–2.64 Å, 1 F at 2.82 Å
Tl ×1 at 0.6604 0.7719 0.0994; neighbours 2 F at 2.64–2.66 Å, 2 O at 2.78 Å
Tl ×1 at 0.9023 0.1319 0.5281; neighbours 2 O at 2.79–2.92 Å
Tl ×1 at 0.4772 0.2489 0.7083; neighbours 3 O at 2.78–3.08 Å
Tl ×1 at 0.1506 0.6234 0.8325; neighbours 2 O at 2.50–2.62 Å, 1 F at 2.56 Å
Tl ×1 at 0.6720 0.4576 0.3828; neighbours 1 F at 2.49 Å, 3 O at 2.62–2.88 Å
C ×1 at 0.2672 0.0743 0.2356; neighbours 3 O at 1.28–1.30 Å
C ×1 at 0.7218 0.8752 0.7291; neighbours 3 O at 1.28–1.30 Å
O ×1 at 0.2251 0.2535 0.3382; neighbours 1 C at 1.30 Å, 1 Ca at 2.40 Å, 2 Tl at 2.88–2.92 Å
O ×1 at 0.2198 0.9960 0.0500; neighbours 1 C at 1.29 Å, 1 Ca at 2.34 Å, 1 Tl at 2.50 Å
O ×1 at 0.3570 0.9804 0.3152; neighbours 1 C at 1.28 Å, 3 Tl at 2.52–2.79 Å
O ×1 at 0.7748 0.7288 0.7541; neighbours 1 C at 1.28 Å, 3 Tl at 2.62–2.78 Å
O ×1 at 0.7661 0.0582 0.8653; neighbours 1 C at 1.28 Å, 1 Ca at 2.29 Å, 1 Tl at 2.92 Å
O ×1 at 0.6208 0.8348 0.5584; neighbours 1 C at 1.30 Å, 4 Tl at 2.62–3.08 Å
F ×1 at 0.9651 0.5456 0.0714; neighbours 1 Ca at 2.21 Å, 3 Tl at 2.56–2.82 Å
F ×1 at 0.4160 0.4739 0.1257; neighbours 1 Ca at 2.20 Å, 2 Tl at 2.49–2.66 Å
Volume 318.9 Å³ per formula unit, formation energy -2288 kJ/mol

### Ca3MgFe2C6O18
Space group P-3 (No. 147), 30 atoms in the conventional cell
Cell: a = 4.812 Å, c = 16.018 Å
Ca ×1 at 0.0000 0.0000 0.5000; neighbours 6 O at 2.35 Å
Ca ×2 at 0.6667 0.3333 0.8360; neighbours 6 O at 2.36–2.37 Å
Mg ×1 at 0.0000 0.0000 0.0000; neighbours 6 O at 2.08 Å
Fe ×2 at 0.6667 0.3333 0.3322; neighbours 6 O at 2.12 Å
C ×2 at 0.6667 0.3333 0.5902; neighbours 3 O at 1.28 Å
C ×2 at 0.3333 0.6667 0.9248; neighbours 3 O at 1.28 Å
C ×2 at 0.0000 0.0000 0.2549; neighbours 3 O at 1.28 Å
O ×6 at 0.6162 0.9130 0.9237; neighbours 1 C at 1.28 Å, 1 Mg at 2.08 Å, 1 Ca at 2.37 Å
O ×6 at 0.2776 0.2543 0.2538; neighbours 1 C at 1.28 Å, 1 Fe at 2.13 Å, 1 Ca at 2.36 Å
O ×6 at 0.9451 0.5864 0.5890; neighbours 1 C at 1.28 Å, 1 Fe at 2.12 Å, 1 Ca at 2.35 Å
Volume 321.2 Å³ per formula unit, formation energy -6325 kJ/mol

### Ca2MgFeC4O12
Space group P-1 (No. 2), 20 atoms in the conventional cell
Cell: a = 4.809 Å, b = 6.005 Å, c = 7.700 Å, α = 73.66 °, β = 89.98 °, γ = 89.84 °
Ca ×1 at 0.5000 0.0000 0.0000; neighbours 6 O at 2.35–2.39 Å
Ca ×1 at 0.0000 0.5000 0.5000; neighbours 6 O at 2.34–2.37 Å
Mg ×1 at 0.5000 0.0000 0.5000; neighbours 6 O at 2.08 Å
Fe ×1 at 0.0000 0.5000 0.0000; neighbours 6 O at 2.11 Å
C ×2 at 1.0000 0.9872 0.7413; neighbours 3 O at 1.28 Å
C ×2 at 0.5000 0.5144 0.7551; neighbours 3 O at 1.28 Å
O ×2 at 0.6107 0.6550 0.6157; neighbours 1 C at 1.28 Å, 1 Mg at 2.08 Å, 1 Ca at 2.37 Å
O ×2 at 0.8903 0.8519 0.8845; neighbours 1 C at 1.29 Å, 1 Fe at 2.11 Å, 1 Ca at 2.35 Å
O ×2 at 0.7349 0.9965 0.2736; neighbours 1 C at 1.28 Å, 1 Mg at 2.08 Å, 1 Ca at 2.39 Å
O ×2 at 0.7653 0.5041 0.2325; neighbours 1 C at 1.28 Å, 1 Fe at 2.12 Å, 1 Ca at 2.34 Å
O ×2 at 0.1574 0.8875 0.3826; neighbours 1 C at 1.28 Å, 1 Mg at 2.08 Å, 1 Ca at 2.37 Å
O ×2 at 0.3461 0.6155 0.1206; neighbours 1 C at 1.28 Å, 1 Fe at 2.12 Å, 1 Ca at 2.35 Å
Volume 213.4 Å³ per formula unit, formation energy -4336 kJ/mol